Crystal structure (computed, ±0.03 eV/atom)

Li8V3P8O29
Space group Cc (No. 9), 192 atoms in the conventional cell
Cell: a = 16.699 Å, b = 9.635 Å, c = 13.627 Å, β = 91.22 °
Li ×4 at 0.5473 0.7903 0.9348; neighbours 4 O at 1.94–2.07 Å
Li ×4 at 0.6180 0.7152 0.4409; neighbours 4 O at 1.93–2.08 Å
Li ×4 at 0.6640 0.9961 0.6175; neighbours 4 O at 1.82–2.19 Å
Li ×4 at 0.8388 0.9234 0.9351; neighbours 4 O at 1.93–2.02 Å
Li ×4 at 0.6744 0.4307 0.5502; neighbours 4 O at 1.94–2.03 Å
Li ×4 at 0.8861 0.2070 0.0640; neighbours 4 O at 1.93–2.16 Å
Li ×4 at 0.9497 0.2821 0.5567; neighbours 4 O at 1.91–2.01 Å
Li ×4 at 0.5132 0.5233 0.9923; neighbours 4 O at 2.03–2.27 Å
V ×4 at 0.7206 0.2849 0.7616; neighbours 6 O at 1.75–2.02 Å
V ×4 at 0.7822 0.2141 0.2479; neighbours 6 O at 1.94–2.04 Å
V ×4 at 0.5004 0.9356 0.7463; neighbours 6 O at 1.91–2.05 Å
P ×4 at 0.5513 0.7645 0.1561; neighbours 4 O at 1.51–1.59 Å
P ×4 at 0.6098 0.6963 0.6546; neighbours 4 O at 1.50–1.59 Å
P ×4 at 0.6665 0.0025 0.8743; neighbours 4 O at 1.50–1.57 Å
P ×4 at 0.6567 0.4286 0.3442; neighbours 4 O at 1.50–1.60 Å
P ×4 at 0.8388 0.9265 0.1555; neighbours 4 O at 1.49–1.58 Å
P ×4 at 0.8906 0.1878 0.8476; neighbours 4 O at 1.51–1.60 Å
P ×4 at 0.8276 0.4959 0.6286; neighbours 4 O at 1.48–1.61 Å
P ×4 at 0.9588 0.2690 0.3389; neighbours 4 O at 1.50–1.60 Å
O ×4 at 0.5029 0.7282 0.4318; neighbours 1 P at 1.50 Å, 2 Li at 1.93–2.01 Å
O ×4 at 0.5349 0.7849 0.6542; neighbours 1 P at 1.51 Å, 1 Li at 1.93 Å, 1 V at 2.01 Å
O ×4 at 0.6083 0.6188 0.9302; neighbours 1 P at 1.51 Å, 3 Li at 1.94–2.03 Å
O ×4 at 0.6329 0.6934 0.1586; neighbours 1 P at 1.53 Å, 1 V at 2.02 Å, 1 Li at 2.03 Å
O ×4 at 0.5601 0.9210 0.1647; neighbours 1 P at 1.52 Å, 1 Li at 2.03 Å, 1 V at 2.05 Å
O ×4 at 0.5950 0.9156 0.8338; neighbours 1 P at 1.55 Å, 1 V at 1.97 Å, 1 Li at 2.01 Å
O ×4 at 0.6576 0.8474 0.3310; neighbours 1 P at 1.57 Å, 1 V at 1.92 Å, 1 Li at 2.08 Å
O ×4 at 0.6820 0.7918 0.6673; neighbours 1 P at 1.52 Å, 1 V at 1.98 Å, 1 Li at 2.10 Å
O ×4 at 0.6635 0.0117 0.9838; neighbours 1 P at 1.50 Å, 1 Li at 1.82 Å
O ×4 at 0.7568 0.8625 0.1748; neighbours 1 P at 1.53 Å, 1 V at 1.95 Å, 1 Li at 2.19 Å
O ×4 at 0.7453 0.9398 0.8394; neighbours 1 P at 1.53 Å, 1 Li at 2.02 Å, 1 V at 2.04 Å
O ×4 at 0.6035 0.4034 0.2470; neighbours 2 P at 1.59 Å
O ×4 at 0.6123 0.3956 0.0655; neighbours 1 P at 1.50 Å, 3 Li at 1.98–2.27 Å
O ×4 at 0.6671 0.4145 0.8516; neighbours 1 P at 1.53 Å, 1 Li at 1.94 Å, 1 V at 1.98 Å
O ×4 at 0.8298 0.9165 0.6501; neighbours 1 P at 1.52 Å, 1 Li at 1.93 Å, 1 V at 2.01 Å
O ×4 at 0.9055 0.9106 0.4321; neighbours 1 P at 1.51 Å, 3 Li at 1.95–2.16 Å
O ×4 at 0.7339 0.3523 0.3311; neighbours 1 P at 1.50 Å, 1 V at 1.94 Å
O ×4 at 0.7710 0.4238 0.7081; neighbours 1 P at 1.61 Å, 1 V at 1.75 Å
O ×4 at 0.8073 0.2495 0.8531; neighbours 1 P at 1.52 Å, 1 V at 1.92 Å
O ×4 at 0.8777 0.1292 0.5661; neighbours 1 P at 1.49 Å, 2 Li at 1.91–1.95 Å
O ×4 at 0.8961 0.1027 0.7474; neighbours 2 P at 1.58 Å
O ×4 at 0.8771 0.1996 0.3347; neighbours 1 P at 1.52 Å, 1 Li at 1.93 Å, 1 V at 1.96 Å
O ×4 at 0.8337 0.3501 0.1546; neighbours 1 P at 1.53 Å, 1 V at 2.03 Å, 1 Li at 2.06 Å
O ×4 at 0.7875 0.5351 0.0329; neighbours 1 P at 1.48 Å, 1 Li at 1.94 Å
O ×4 at 0.9095 0.4278 0.6451; neighbours 1 P at 1.53 Å, 1 Li at 1.98 Å, 1 V at 2.03 Å
O ×4 at 0.9563 0.2950 0.8431; neighbours 1 P at 1.51 Å, 1 Li at 1.95 Å, 1 V at 2.04 Å
O ×4 at 0.5059 0.7055 0.2487; neighbours 2 P at 1.59 Å
O ×4 at 0.5033 0.7200 0.0665; neighbours 1 P at 1.51 Å, 3 Li at 1.96–2.16 Å
O ×4 at 0.9520 0.4238 0.3237; neighbours 1 P at 1.51 Å, 1 V at 1.91 Å
Volume 548.0 Å³ per formula unit, formation energy −2.608 eV/atom